Relaxed crystal structures (calculated, ±6 kJ/mol per atom)

### Lu5Ge3
Space group P6_3/mcm (No. 193), 16 atoms in the conventional cell
Cell: a = 8.232 Å, c = 6.163 Å
Lu ×4 at 0.6667 0.3333 0.0000
Lu ×6 at 0.7597 0.7597 0.7500
Ge ×6 at 0.3949 0.3949 0.7500
Volume 180.8 Å³ per formula unit, formation energy -690 kJ/mol

### NdAgAu2
Space group Fm-3m (No. 225), 16 atoms in the conventional cell
Cell: a = 6.925 Å
Nd ×4 at 0.0000 0.0000 0.0000
Ag ×4 at 0.5000 0.5000 0.5000
Au ×8 at 0.2500 0.2500 0.2500
Volume 83.0 Å³ per formula unit, formation energy -201 kJ/mol

### Hg2ReO5
Space group P-1 (No. 2), 32 atoms in the conventional cell
Cell: a = 7.836 Å, b = 8.954 Å, c = 8.983 Å, α = 114.28 °, β = 90.84 °, γ = 101.40 °
Re ×2 at 0.0929 0.5385 0.2382
Re ×2 at 0.2786 0.0023 0.6462
Hg ×2 at 0.6254 0.5710 0.3905
Hg ×2 at 0.3059 0.1947 0.3236
Hg ×2 at 0.6557 0.1915 0.0330
Hg ×1 at 0.0000 0.0000 0.0000
Hg ×1 at 0.5000 0.5000 0.0000
O ×2 at 0.8044 0.4232 0.9173
O ×2 at 0.5340 0.3819 0.1481
O ×2 at 0.9368 0.0374 0.3149
O ×2 at 0.7476 0.9796 0.9279
O ×2 at 0.0066 0.6742 0.8324
O ×2 at 0.6279 0.7847 0.2472
O ×2 at 0.2909 0.9459 0.4390
O ×2 at 0.9372 0.6560 0.3043
O ×2 at 0.2469 0.5892 0.4004
O ×2 at 0.3932 0.8928 0.7180
Volume 140.0 Å³ per formula unit, formation energy -847 kJ/mol

### MgCd4Cu4H4As4O20
Space group P1 (No. 1), 37 atoms in the conventional cell
Cell: a = 5.976 Å, b = 8.295 Å, c = 8.863 Å, α = 83.28 °, β = 88.33 °, γ = 89.66 °
Mg ×1 at 0.3826 0.7336 0.0147
Cd ×1 at 0.6874 0.4782 0.3306
Cd ×1 at 0.7762 0.8950 0.1928
Cd ×1 at 0.3071 0.5385 0.6715
Cd ×1 at 0.2284 0.1318 0.8101
Cu ×1 at 0.6305 0.3262 0.9802
Cu ×1 at 0.0047 0.0036 0.5026
Cu ×1 at 0.0067 0.4850 0.0014
Cu ×1 at 0.5048 0.0140 0.5016
As ×1 at 0.7669 0.3664 0.6500
As ×1 at 0.7426 0.9363 0.8420
As ×1 at 0.2232 0.6468 0.3525
As ×1 at 0.2666 0.0866 0.1589
H ×1 at 0.8781 0.2564 0.1876
H ×1 at 0.7515 0.7718 0.5146
H ×1 at 0.0969 0.7326 0.8294
H ×1 at 0.2381 0.2444 0.4885
O ×1 at 0.4502 0.6773 0.2290
O ×1 at 0.0307 0.0721 0.2708
O ×1 at 0.0091 0.3559 0.7423
O ×1 at 0.5181 0.9692 0.7310
O ×1 at 0.5363 0.3345 0.7698
O ×1 at 0.9811 0.9323 0.7343
O ×1 at 0.9885 0.6668 0.2520
O ×1 at 0.4888 0.0545 0.2713
O ×1 at 0.7139 0.5567 0.5652
O ×1 at 0.7742 0.0700 0.9679
O ×1 at 0.2720 0.4561 0.4340
O ×1 at 0.2525 0.9452 0.0357
O ×1 at 0.7587 0.2460 0.5103
O ×1 at 0.6986 0.7598 0.9553
O ×1 at 0.2366 0.7641 0.4944
O ×1 at 0.2768 0.2588 0.0398
O ×1 at 0.8123 0.3595 0.1468
O ×1 at 0.7529 0.8803 0.4587
O ×1 at 0.1893 0.6430 0.8744
O ×1 at 0.2465 0.1364 0.5451
Volume 436.1 Å³ per formula unit, formation energy -4961 kJ/mol

### K2TiTe3O12
Space group R-3m (No. 166), 54 atoms in the conventional cell
Cell: a = 7.109 Å, c = 17.285 Å
K ×6 at 0.3333 0.6667 0.2995
Ti ×3 at 0.3333 0.6667 0.6667
Te ×9 at 0.5000 0.5000 0.5000
O ×18 at 0.4651 0.9303 0.8593
O ×18 at 0.5369 0.0739 0.3959
Volume 252.2 Å³ per formula unit, formation energy -2999 kJ/mol

### U3Rh3Sb4
Space group I-43d (No. 220), 40 atoms in the conventional cell
Cell: a = 9.524 Å
U ×12 at 0.3750 0.5000 0.7500
Sb ×16 at 0.5858 0.0858 0.4142
Rh ×12 at 0.3750 0.0000 0.2500
Volume 216.0 Å³ per formula unit, formation energy -758 kJ/mol

---

Relaxed crystal structures (±5 kJ/mol per atom)

Pb4FeSb3O13
Space group R3m (No. 160), 63 atoms in the conventional cell
Cell: a = 7.397 Å, c = 17.970 Å
Fe ×3 at 0.0000 0.0000 0.5010
Sb ×9 at 0.3324 0.1662 0.6665
Pb ×3 at 0.6667 0.3333 0.3360
Pb ×9 at 0.9955 0.4977 0.4991
O ×3 at 0.0000 0.0000 0.8770
O ×9 at 0.7301 0.8650 0.4393
O ×9 at 0.9311 0.4656 0.6438
O ×9 at 0.9311 0.4655 0.8947
O ×9 at 0.7382 0.8691 0.6882
Volume 283.8 Å³ per formula unit, formation energy −3119 kJ/mol
Same arrangement of atoms: Pb4ScSb3O13, Pb4Zr3TeO13, Pb4AlSb3O13, Pb4GaSb3O13

Pt12Si5
Space group P-1 (No. 2), 17 atoms in the conventional cell
Cell: a = 5.523 Å, b = 7.040 Å, c = 7.198 Å, α = 82.07 °, β = 68.14 °, γ = 71.21 °
Si ×2 at 0.5358 0.6183 0.2298
Si ×2 at 0.7720 0.7792 0.6060
Si ×1 at 0.0000 0.0000 0.0000
Pt ×2 at 0.8693 0.0445 0.7105
Pt ×2 at 0.6325 0.9210 0.3134
Pt ×2 at 0.5858 0.2920 0.0776
Pt ×2 at 0.1064 0.2949 0.0342
Pt ×2 at 0.9232 0.4321 0.6982
Pt ×2 at 0.7099 0.3262 0.4188
Volume 245.9 Å³ per formula unit, formation energy −886 kJ/mol